G2TeO6 (P2_12_12_1), G = Sm, Gd, Dy, Ho, Er, Tm and Lu (calculated, ±0.7 kcal/mol per atom)

| compound | a (Å) | b (Å) | c (Å) | formation energy (kcal/mol) |
| --- | --- | --- | --- | --- |
| Sm2TeO6 | 5.347 | 9.186 | 10.066 | -581 |
| Gd2TeO6 | 5.307 | 9.125 | 9.990 | -584 |
| Dy2TeO6 | 5.252 | 9.060 | 9.933 | -591 |
| Ho2TeO6 | 5.232 | 9.027 | 9.889 | -594 |
| Er2TeO6 | 5.213 | 9.002 | 9.859 | -596 |
| Tm2TeO6 | 5.193 | 8.970 | 9.830 | -595 |
| Lu2TeO6 | 5.160 | 8.912 | 9.763 | -593 |

* * *

R2TeO6 (P4_2/mnm), R = Sm, Dy, Ho, Er, Tm and Lu (±0.03 eV per atom)

compound,a (Å),c (Å),formation energy (eV per formula unit)
Sm2TeO6,5.005,10.215,-24.21
Dy2TeO6,4.935,10.021,-24.87
Ho2TeO6,4.921,9.966,-25.04
Er2TeO6,4.908,9.929,-25.18
Tm2TeO6,4.891,9.889,-25.21
Lu2TeO6,4.865,9.808,-25.22